## Relaxed crystal structures (computed, machine-learned potential, ±5 kJ/mol per atom)

### Mg14ZnSb
Space group Amm2 (No. 38), 32 atoms in the conventional cell
Cell: a = 10.176 Å, b = 6.436 Å, c = 10.839 Å
Mg ×2 at 0.5000 0.5000 0.8358; neighbours 12 Mg at 3.14–3.22 Å
Mg ×2 at 0.5000 0.0000 0.8364; neighbours 12 Mg at 3.13–3.22 Å
Mg ×4 at 0.0000 0.2505 0.5881; neighbours 2 Zn at 3.07–3.24 Å, 8 Mg at 3.09–3.22 Å, 2 Sb at 3.11–3.19 Å
Mg ×4 at 0.5000 0.2508 0.5839; neighbours 12 Mg at 3.12–3.23 Å
Mg ×8 at 0.2414 0.2435 0.4148; neighbours 1 Zn at 3.06 Å, 1 Sb at 3.09 Å, 10 Mg at 3.09–3.30 Å
Mg ×4 at 0.2460 0.5000 0.6666; neighbours 1 Zn at 3.06 Å, 11 Mg at 3.09–3.22 Å
Mg ×4 at 0.2515 0.0000 0.6647; neighbours 11 Mg at 3.12–3.22 Å, 1 Sb at 3.15 Å
Zn ×2 at 0.0000 0.5000 0.8290; neighbours 10 Mg at 3.06–3.24 Å, 2 Sb at 3.22 Å
Sb ×2 at 0.0000 0.0000 0.8334; neighbours 10 Mg at 3.09–3.19 Å, 2 Zn at 3.22 Å
Volume 355.0 Å³ per formula unit, formation energy -40 kJ/mol

### Li2NiMnV4O12
Space group C2 (No. 5), 40 atoms in the conventional cell
Cell: a = 10.664 Å, b = 8.438 Å, c = 5.571 Å, β = 112.46 °
Li ×2 at 0.0000 0.7143 0.5000; neighbours 4 O at 1.99–2.03 Å
Li ×2 at 0.0000 0.2805 0.0000; neighbours 6 O at 2.17–2.36 Å
Mn ×2 at 0.0000 0.9035 0.0000; neighbours 6 O at 2.13–2.15 Å
V ×4 at 0.7775 0.5981 0.9831; neighbours 4 O at 1.71–1.74 Å
V ×4 at 0.7777 0.3855 0.4557; neighbours 5 O at 1.66–2.14 Å
Ni ×2 at 0.0000 0.0654 0.5000; neighbours 6 O at 2.02–2.05 Å
O ×4 at 0.6050 0.5910 0.8919; neighbours 1 V at 1.71 Å, 1 Ni at 2.05 Å, 1 Mn at 2.15 Å, 1 Li at 2.17 Å
O ×4 at 0.8102 0.7918 0.9309; neighbours 2 V at 1.72–2.14 Å, 1 Mn at 2.13 Å
O ×4 at 0.1011 0.8878 0.4104; neighbours 1 V at 1.80 Å, 1 Li at 1.99 Å, 1 Ni at 2.02 Å, 1 Mn at 2.13 Å
O ×4 at 0.8401 0.4816 0.8043; neighbours 2 V at 1.71–1.97 Å, 1 Li at 2.36 Å
O ×4 at 0.8545 0.5530 0.3112; neighbours 2 V at 1.74–1.95 Å, 1 Li at 2.03 Å
O ×4 at 0.8776 0.2293 0.5647; neighbours 1 V at 1.66 Å, 1 Ni at 2.03 Å, 1 Li at 2.31 Å
Volume 231.6 Å³ per formula unit, formation energy -4411 kJ/mol

### LiCuPO4
Space group Pc (No. 7), 14 atoms in the conventional cell
Cell: a = 4.995 Å, b = 5.257 Å, c = 7.789 Å, β = 129.07 °
Li ×2 at 0.2425 0.6655 0.2446; neighbours 4 O at 1.88–1.95 Å
Cu ×2 at 0.9875 0.8129 0.4997; neighbours 4 O at 1.91–2.04 Å
P ×2 at 0.5030 0.1470 0.5002; neighbours 4 O at 1.53–1.55 Å
O ×2 at 0.2294 0.3083 0.2947; neighbours 1 P at 1.55 Å, 1 Cu at 1.91 Å, 1 Li at 1.93 Å
O ×2 at 0.3699 0.1225 0.9800; neighbours 1 P at 1.53 Å, 1 Li at 1.88 Å, 1 Cu at 2.04 Å
O ×2 at 0.8307 0.8613 0.0232; neighbours 1 P at 1.53 Å, 1 Cu at 1.94 Å, 1 Li at 1.95 Å
O ×2 at 0.5888 0.7214 0.2068; neighbours 1 P at 1.54 Å, 1 Cu at 1.92 Å, 1 Li at 1.95 Å
Volume 79.4 Å³ per formula unit, formation energy -1405 kJ/mol

### Rh4Si5
Space group P2_1/m (No. 11), 18 atoms in the conventional cell
Cell: a = 5.902 Å, b = 3.511 Å, c = 12.299 Å, β = 100.15 °
Si ×2 at 0.0119 0.2500 0.5775; neighbours 4 Rh at 2.46–2.49 Å, 4 Si at 2.57 Å
Si ×2 at 0.4786 0.2500 0.6399; neighbours 6 Rh at 2.40–2.58 Å
Si ×2 at 0.1403 0.7500 0.1351; neighbours 6 Rh at 2.37–2.57 Å, 2 Si at 2.62 Å
Si ×2 at 0.3930 0.7500 0.9227; neighbours 6 Rh at 2.38–2.65 Å
Si ×2 at 0.9669 0.7500 0.7244; neighbours 4 Rh at 2.29–2.40 Å, 4 Si at 2.57–2.62 Å
Rh ×2 at 0.8007 0.7500 0.9999; neighbours 6 Si at 2.37–2.48 Å, 6 Rh at 2.82–3.51 Å
Rh ×2 at 0.3931 0.2500 0.2266; neighbours 6 Si at 2.31–2.45 Å, 6 Rh at 2.82–3.51 Å
Rh ×2 at 0.7849 0.7500 0.2295; neighbours 7 Si at 2.29–2.65 Å, 5 Rh at 2.84–3.51 Å
Rh ×2 at 0.7075 0.7500 0.5503; neighbours 7 Si at 2.40–2.58 Å, 5 Rh at 2.91–3.51 Å
Volume 125.4 Å³ per formula unit, formation energy -620 kJ/mol

### Sr2HfO4
Space group P4_2/ncm (No. 138), 28 atoms in the conventional cell, origin choice 2
Cell: a = 5.807 Å, c = 12.528 Å
Sr ×8 at 0.5138 0.5138 0.8518; neighbours 9 O at 2.40–3.26 Å
Hf ×4 at 0.5000 0.5000 0.5000; neighbours 6 O at 2.05–2.09 Å
O ×8 at 0.5449 0.9551 0.8362; neighbours 1 Hf at 2.09 Å, 5 Sr at 2.40–3.26 Å
O ×4 at 0.7500 0.7500 0.5268; neighbours 2 Hf at 2.08 Å, 4 Sr at 2.65–2.93 Å
O ×4 at 0.7500 0.2500 0.5000; neighbours 2 Hf at 2.05 Å, 4 Sr at 2.77 Å
Volume 105.6 Å³ per formula unit, formation energy -2383 kJ/mol
Same arrangement of atoms: Sr2SnO4, NiPr2O4, NiNd2O4

### La8Si5N14O
Space group P-1 (No. 2), 56 atoms in the conventional cell
Cell: a = 5.718 Å, b = 11.351 Å, c = 13.387 Å, α = 67.83 °, β = 89.98 °, γ = 89.27 °
La ×2 at 0.2387 0.7876 0.2032; neighbours 6 N at 2.42–3.00 Å, 2 O at 3.04 Å
La ×2 at 0.6864 0.8955 0.4142; neighbours 1 O at 2.45 Å, 7 N at 2.54–3.20 Å
La ×2 at 0.2382 0.4178 0.3282; neighbours 6 N at 2.41–2.58 Å
La ×2 at 0.2462 0.6112 0.4875; neighbours 9 N at 2.57–3.17 Å
La ×2 at 0.7969 0.3159 0.0413; neighbours 9 N at 2.49–3.35 Å
La ×2 at 0.7367 0.5843 0.1559; neighbours 8 N at 2.43–3.02 Å, 1 Si at 3.01 Å
La ×2 at 0.1995 0.0990 0.2785; neighbours 9 N at 2.46–3.39 Å
La ×2 at 0.7444 0.0023 0.0948; neighbours 1 O at 2.45 Å, 8 N at 2.65–3.15 Å, 1 Si at 3.00 Å
Si ×2 at 0.3311 0.4064 0.1069; neighbours 4 N at 1.69–1.75 Å
Si ×2 at 0.7330 0.6646 0.3492; neighbours 1 O at 1.68 Å, 3 N at 1.71 Å
Si ×2 at 0.1911 0.8728 0.5188; neighbours 4 N at 1.71–1.81 Å, 1 Si at 2.41 Å
Si ×2 at 0.6912 0.2215 0.2946; neighbours 4 N at 1.72–1.78 Å, 1 Si at 2.41 Å
Si ×2 at 0.2664 0.1650 0.0328; neighbours 4 N at 1.72 Å, 2 La at 3.00 Å
N ×2 at 0.1118 0.4967 0.1302; neighbours 1 Si at 1.71 Å, 4 La at 2.43–3.29 Å
N ×2 at 0.5406 0.1219 0.4114; neighbours 2 Si at 1.78–1.81 Å, 3 La at 2.61–2.72 Å
N ×2 at 0.0881 0.7418 0.6286; neighbours 2 Si at 1.76–1.78 Å, 3 La at 2.53–3.02 Å
N ×2 at 0.5368 0.3535 0.2123; neighbours 2 Si at 1.72–1.75 Å, 4 La at 2.58–3.33 Å
N ×2 at 0.5147 0.2014 0.9543; neighbours 1 Si at 1.73 Å, 5 La at 2.50–3.03 Å
N ×2 at 0.2815 0.0163 0.1342; neighbours 1 Si at 1.72 Å, 5 La at 2.42–3.15 Å
N ×2 at 0.2204 0.2805 0.0857; neighbours 2 Si at 1.69–1.73 Å, 4 La at 2.49–3.35 Å
N ×1 at 0.5000 0.5000 0.0000; neighbours 2 Si at 1.73 Å, 4 La at 2.57–2.94 Å
N ×2 at 0.7826 0.1217 0.2298; neighbours 1 Si at 1.74 Å, 5 La at 2.46–3.39 Å
N ×2 at 0.2382 0.8557 0.3987; neighbours 1 Si at 1.71 Å, 5 La at 2.57–3.20 Å
N ×2 at 0.0230 0.1773 0.9522; neighbours 1 Si at 1.73 Å, 5 La at 2.47–2.91 Å
N ×1 at 0.0000 0.0000 0.5000; neighbours 2 Si at 1.74 Å, 4 La at 2.65–2.98 Å
N ×2 at 0.9860 0.5884 0.3373; neighbours 1 Si at 1.71 Å, 5 La at 2.44–2.91 Å
N ×2 at 0.3034 0.3459 0.5202; neighbours 1 Si at 1.72 Å, 5 La at 2.41–3.17 Å
N ×2 at 0.5013 0.5933 0.3145; neighbours 1 Si at 1.71 Å, 5 La at 2.46–3.13 Å
O ×2 at 0.7385 0.8191 0.2671; neighbours 1 Si at 1.68 Å, 4 La at 2.45–3.05 Å
Volume 402.3 Å³ per formula unit, formation energy -4362 kJ/mol

### Tb4PtCd
Space group F-43m (No. 216), 96 atoms in the conventional cell
Cell: a = 13.627 Å
Tb ×16 at 0.8522 0.3522 0.8522; neighbours 3 Pt at 2.85 Å, 3 Cd at 3.37 Å, 9 Tb at 3.50–3.94 Å
Tb ×24 at 0.6904 0.5000 0.0000; neighbours 2 Pt at 2.83 Å, 2 Cd at 3.49 Å, 10 Tb at 3.60–3.67 Å
Tb ×24 at 0.5645 0.2500 0.2500; neighbours 2 Cd at 3.27 Å, 2 Pt at 3.50 Å, 10 Tb at 3.50–3.61 Å
Cd ×16 at 0.5804 0.0804 0.0804; neighbours 3 Cd at 3.10 Å, 9 Tb at 3.27–3.49 Å
Pt ×16 at 0.6431 0.1431 0.6431; neighbours 9 Tb at 2.83–3.50 Å
Volume 158.1 Å³ per formula unit, formation energy -339 kJ/mol
Same arrangement of atoms: MgGd4Ru, MgSm4Ni, MgSm4Rh, Lu4NiCd

### Na2Mn2O3
Space group P2_1 (No. 4), 14 atoms in the conventional cell
Cell: a = 5.659 Å, b = 6.344 Å, c = 6.023 Å, β = 115.31 °
Na ×2 at 0.6717 0.3548 0.7220; neighbours 5 O at 2.30–2.72 Å
Na ×2 at 0.1854 0.1239 0.7567; neighbours 4 O at 2.34–2.56 Å
Mn ×2 at 0.7192 0.1191 0.1987; neighbours 4 O at 1.98–2.10 Å
Mn ×2 at 0.2151 0.3794 0.1792; neighbours 4 O at 1.98–2.12 Å
O ×2 at 0.2658 0.5431 0.4771; neighbours 2 Mn at 1.98 Å, 3 Na at 2.39–2.45 Å
O ×2 at 0.5094 0.8741 0.9627; neighbours 3 Mn at 2.04–2.10 Å, 3 Na at 2.34–2.52 Å
O ×2 at 0.9873 0.6057 0.9139; neighbours 3 Mn at 2.02–2.12 Å, 3 Na at 2.30–2.72 Å
Volume 97.7 Å³ per formula unit, formation energy -1209 kJ/mol

---

## Relaxed crystal structure (±0.05 eV per atom)

### Zr4Os2N
Space group Fd-3m (No. 227), 112 atoms in the conventional cell, origin choice 2
Cell: a = 12.328 Å
Zr ×16 at 0.5000 0.2500 0.7500; neighbours 6 Os at 2.69 Å, 12 Zr at 3.19–4.36 Å
Zr ×48 at 0.3750 0.3750 0.1893; neighbours 2 N at 2.30 Å, 4 Os at 2.88–3.19 Å, 2 Zr at 3.19 Å
Os ×32 at 0.2893 0.4607 0.9607; neighbours 9 Zr at 2.69–3.19 Å, 3 Os at 2.99 Å
N ×16 at 0.5000 0.7500 0.7500; neighbours 6 Zr at 2.30 Å
Volume 117.1 Å³ per formula unit, formation energy -6.00 eV per formula unit
Same arrangement of atoms: Co2Ta4N, Co2Nb4N, Co2Zr4N, Zr4Ru2N